Crystal structures (calculated, from a machine-learned potential, ±0.05 eV/atom)

Na2SrGe8O18
Space group P-3c1 (No. 165), 174 atoms in the conventional cell
Cell: a = 11.299 Å, c = 19.123 Å
Na ×12 at 0.0176 0.3459 0.0424; neighbours 7 O at 2.44–2.90 Å
Sr ×6 at 0.3285 0.0000 0.2500; neighbours 10 O at 2.59–3.05 Å
Ge ×4 at 0.3333 0.6667 0.0275; neighbours 6 O at 1.87 Å
Ge ×4 at 0.3333 0.6667 0.2787; neighbours 6 O at 1.85–1.87 Å
Ge ×2 at 0.0000 0.0000 0.0000; neighbours 6 O at 1.90 Å
Ge ×12 at 0.1733 0.1795 0.1254; neighbours 4 O at 1.75–1.79 Å
Ge ×12 at 0.3405 0.4898 0.1527; neighbours 4 O at 1.73–1.77 Å
Ge ×12 at 0.4919 0.3437 0.1014; neighbours 4 O at 1.73–1.77 Å
Ge ×2 at 0.0000 0.0000 0.2500; neighbours 6 O at 1.90 Å
O ×12 at 0.2532 0.5119 0.0844; neighbours 2 Ge at 1.73–1.87 Å, 1 Na at 2.50 Å
O ×12 at 0.3223 0.2307 0.0741; neighbours 2 Ge at 1.77 Å, 2 Na at 2.44–2.90 Å
O ×12 at 0.1798 0.5808 0.2230; neighbours 2 Ge at 1.74–1.85 Å, 1 Sr at 2.59 Å
O ×12 at 0.0538 0.1527 0.0603; neighbours 2 Ge at 1.75–1.90 Å, 1 Na at 2.44 Å
O ×12 at 0.2091 0.3250 0.1778; neighbours 2 Ge at 1.77–1.79 Å, 1 Sr at 2.75 Å
O ×12 at 0.5093 0.0015 0.1310; neighbours 2 Ge at 1.75 Å, 1 Na at 2.58 Å, 1 Sr at 3.05 Å
O ×12 at 0.1545 0.0617 0.1906; neighbours 2 Ge at 1.76–1.90 Å, 1 Sr at 2.65 Å
O ×12 at 0.5858 0.1755 0.0272; neighbours 2 Ge at 1.73–1.87 Å, 2 Na at 2.64–2.76 Å
O ×12 at 0.5115 0.2449 0.1646; neighbours 2 Ge at 1.73–1.87 Å, 1 Sr at 2.98 Å
Volume 352.4 Å³ per formula unit, formation energy -2.144 eV/atom
Same arrangement of atoms: Na2BaGe8O18

BaOsN2
Space group P2_1/c (No. 14), 16 atoms in the conventional cell
Cell: a = 7.291 Å, b = 7.105 Å, c = 6.115 Å, β = 108.39 °
Ba ×4 at 0.2824 0.4326 0.6638; neighbours 7 N at 2.71–3.14 Å
Os ×4 at 0.8547 0.3983 0.8933; neighbours 3 N at 1.79–1.90 Å, 1 Os at 2.56 Å
N ×4 at 0.3476 0.0560 0.6958; neighbours 1 Os at 1.79 Å, 4 Ba at 2.71–3.14 Å
N ×4 at 0.8952 0.2305 0.1467; neighbours 2 Os at 1.86–1.90 Å, 3 Ba at 2.87–3.11 Å
Volume 75.2 Å³ per formula unit, formation energy -0.134 eV/atom

Th3Cl
Space group I4mm (No. 107), 8 atoms in the conventional cell
Cell: a = 5.837 Å, c = 7.297 Å
Th ×4 at 0.5000 0.0000 0.3091; neighbours 2 Cl at 2.97 Å
Th ×2 at 0.5000 0.5000 0.9955; neighbours 1 Cl at 2.86 Å
Cl ×2 at 0.5000 0.5000 0.3870; neighbours 5 Th at 2.86–2.97 Å
Volume 124.3 Å³ per formula unit, formation energy -0.119 eV/atom

MgSc2V2O8
Space group P1 (No. 1), 13 atoms in the conventional cell
Cell: a = 5.545 Å, b = 5.714 Å, c = 5.996 Å, α = 115.58 °, β = 101.77 °, γ = 108.06 °
Mg ×1 at 0.2593 0.2017 0.4652; neighbours 5 O at 1.92–2.14 Å
Sc ×1 at 0.2975 0.1616 0.9565; neighbours 7 O at 2.10–2.34 Å
Sc ×1 at 0.6835 0.8213 0.0437; neighbours 7 O at 2.07–2.32 Å
V ×1 at 0.8206 0.3918 0.6399; neighbours 4 O at 1.72–1.92 Å
V ×1 at 0.2291 0.6460 0.3693; neighbours 4 O at 1.72–1.85 Å
O ×1 at 0.0232 0.2271 0.6836; neighbours 1 V at 1.72 Å, 1 Mg at 2.03 Å, 1 Sc at 2.24 Å
O ×1 at 0.4584 0.6145 0.1964; neighbours 1 V at 1.80 Å, 2 Sc at 2.07–2.10 Å
O ×1 at 0.0489 0.2450 0.2009; neighbours 1 V at 1.85 Å, 1 Mg at 1.92 Å, 2 Sc at 2.21–2.25 Å
O ×1 at 0.5466 0.1639 0.2793; neighbours 1 V at 1.92 Å, 2 Sc at 2.13–2.32 Å, 1 Mg at 2.14 Å
O ×1 at 0.5594 0.3425 0.7884; neighbours 1 V at 1.86 Å, 1 Mg at 1.92 Å, 2 Sc at 2.18–2.26 Å
O ×1 at 0.0250 0.7812 0.2644; neighbours 1 V at 1.72 Å, 1 Mg at 1.96 Å, 1 Sc at 2.21 Å
O ×1 at 0.3953 0.7787 0.7178; neighbours 1 V at 1.79 Å, 2 Sc at 2.12–2.34 Å
O ×1 at 0.9240 0.7602 0.7799; neighbours 1 V at 1.73 Å, 2 Sc at 2.18–2.25 Å
Volume 149.8 Å³ per formula unit, formation energy -2.979 eV/atom

NdAs3
Space group I4/mmm (No. 139), 8 atoms in the conventional cell
Cell: a = 4.096 Å, c = 9.967 Å
Nd ×2 at 0.5000 0.5000 0.5000; neighbours 12 As at 2.90–3.23 Å, 4 Nd at 4.10 Å
As ×4 at 0.5000 0.0000 0.7500; neighbours 4 Nd at 3.23 Å
As ×2 at 0.5000 0.5000 0.0000; neighbours 4 Nd at 2.90 Å
Volume 83.6 Å³ per formula unit, formation energy -0.647 eV/atom

KNa2FeF6
Space group Fm-3m (No. 225), 40 atoms in the conventional cell
Cell: a = 8.661 Å
K ×4 at 0.5000 0.5000 0.0000; neighbours 6 F at 2.42 Å
Na ×8 at 0.7500 0.2500 0.2500
Fe ×4 at 0.5000 0.0000 0.0000; neighbours 6 F at 1.91 Å
F ×24 at 0.5000 0.5000 0.7210; neighbours 1 Fe at 1.91 Å, 1 K at 2.42 Å
Volume 162.4 Å³ per formula unit, formation energy -2.699 eV/atom
Same arrangement of atoms: Na2HgAlBr6

PrAu2Al2
Space group P4/nmm (No. 129), 10 atoms in the conventional cell, origin choice 2
Cell: a = 4.364 Å, c = 10.378 Å
Pr ×2 at 0.2500 0.2500 0.2496; neighbours 9 Al at 3.32–3.95 Å, 9 Au at 3.33–3.95 Å, 4 Pr at 4.36 Å
Al ×2 at 0.2500 0.7500 0.5000; neighbours 4 Au at 2.57 Å, 4 Pr at 3.39 Å
Al ×2 at 0.2500 0.2500 0.8692; neighbours 5 Au at 2.48–2.57 Å, 5 Pr at 3.32–3.95 Å
Au ×2 at 0.2500 0.7500 0.0000; neighbours 4 Al at 2.57 Å, 4 Au at 3.09 Å, 4 Pr at 3.39 Å
Au ×2 at 0.2500 0.2500 0.6300; neighbours 5 Al at 2.48–2.57 Å, 5 Pr at 3.33–3.95 Å
Volume 98.8 Å³ per formula unit, formation energy -0.770 eV/atom
Same arrangement of atoms: LaIr2Ge2, CeAu2Al2, UIr2Ge2, CeIr2Si2

CH3N5O4
Space group P2_12_12_1 (No. 19), 52 atoms in the conventional cell
Cell: a = 5.045 Å, b = 9.561 Å, c = 10.316 Å
H ×4 at 0.4925 0.8372 0.0460; neighbours 1 N at 1.01 Å
H ×4 at 0.7493 0.8880 0.1519; neighbours 1 N at 1.01 Å
H ×4 at 0.5656 0.2501 0.1337; neighbours 1 N at 1.03 Å
C ×4 at 0.5148 0.0412 0.0823; neighbours 3 N at 1.31–1.38 Å
N ×4 at 0.3191 0.0954 0.0095; neighbours 1 N at 1.34 Å, 1 C at 1.34 Å
N ×4 at 0.5953 0.9120 0.0933; neighbours 2 H at 1.01 Å, 1 C at 1.31 Å
N ×4 at 0.6296 0.1493 0.1502; neighbours 1 H at 1.03 Å, 1 N at 1.36 Å, 1 C at 1.38 Å
N ×4 at 0.1548 0.0075 0.9482; neighbours 2 O at 1.23 Å, 1 N at 1.34 Å
N ×4 at 0.8547 0.1430 0.2231; neighbours 2 O at 1.22 Å, 1 N at 1.36 Å
O ×4 at 0.1665 0.8788 0.9570; neighbours 1 N at 1.23 Å
O ×4 at 0.9810 0.0657 0.8821; neighbours 1 N at 1.24 Å
O ×4 at 0.9747 0.0326 0.2315; neighbours 1 N at 1.22 Å
O ×4 at 0.9155 0.2528 0.2750; neighbours 1 N at 1.22 Å
Volume 124.4 Å³ per formula unit, formation energy -0.064 eV/atom